Crystal structures (calculated, machine-learned potential, ±5 kJ/mol per atom)

### Rh6BSn4
Space group P6_3/mmc (No. 194), 22 atoms in the conventional cell
Cell: a = 5.569 Å, c = 13.669 Å
Sn ×2 at 0.0000 0.0000 0.2500
Sn ×2 at 0.6667 0.3333 0.2500
Sn ×4 at 0.6667 0.3333 0.9229
B ×2 at 0.0000 0.0000 0.0000
Rh ×12 at 0.1684 0.8316 0.9063
Volume 183.6 Å³ per formula unit, formation energy −543 kJ/mol

### Ho2RuAg
Space group Fm-3m (No. 225), 16 atoms in the conventional cell
Cell: a = 6.907 Å
Ho ×8 at 0.2500 0.2500 0.7500
Ag ×4 at 0.0000 0.0000 0.0000
Ru ×4 at 0.5000 0.0000 0.0000
Volume 82.4 Å³ per formula unit, formation energy −135 kJ/mol
Same arrangement of atoms: MgAu2Cd, Hf2FeCo, NbMnTc2, KNa2Pb